## XTlO, X = K, Rb and Cs, space group C2/m (No. 12) (computed, machine-learned potential, ±0.03 eV/atom)

| compound | a (Å) | b (Å) | c (Å) | β (°) | volume per formula unit (Å³) | X–O distance (Å) | energy of formation (eV/atom) |
| --- | --- | --- | --- | --- | --- | --- | --- |
| KTlO | 12.756 | 3.577 | 6.196 | 107.1 | 67.6 | 2.66 | −1.074 |
| RbTlO | 13.315 | 3.634 | 6.350 | 107.0 | 73.5 | 2.79 | −1.062 |
| CsTlO | 13.926 | 3.723 | 6.506 | 106.4 | 80.9 | 2.94 | −1.084 |

---

## Lowest-energy products of mixtures of solids, 0 K

Tl2O + Gd2O3: no products of lower energy found

Sb2Te3 + 2 Nd = Sb + NdTe2 + NdSbTe
Formation energies (kJ/mol): Sb2Te3 -56; Nd 0; Sb 0; NdTe2 -432; NdSbTe -408.
ΔE = 1×(0) + 1×(-432) + 1×(-408) − 1×(-56) − 2×(0) = -784 ± 30 kJ/mol

SbF3 + Tc: no products of lower energy found

SrTe + Tb2Te3: no products of lower energy found

Bi2S3 + 6 CoS = 2 Bi + 3 Co2S3
Formation energies (kJ/mol): Bi2S3 -143.8; CoS -82.5; Bi 0.0; Co2S3 -249.6.
ΔE = 2×(0.0) + 3×(-249.6) − 1×(-143.8) − 6×(-82.5) ≈ -110 ± 60 kJ/mol

NdF3 + ThF4: no products of lower energy found

2 CeI3 + 3 Eu = 2 Ce + 3 EuI2
Formation energies (kJ/mol): CeI3 -657; Eu 0; Ce 0; EuI2 -558.
ΔE = 2×(0) + 3×(-558) − 2×(-657) − 3×(0) = -360 ± 20 kJ/mol

Ag2Se + P2Se5 = 2 Se + PSe + Ag2PSe3
Formation energies (kJ/mol): Ag2Se -41; P2Se5 -26; Se 0; PSe -17; Ag2PSe3 -104.
ΔE = 2×(0) + 1×(-17) + 1×(-104) − 1×(-41) − 1×(-26) = -54 ± 40 kJ/mol

3 FeS + 2 Nd = 3 Fe + Nd2S3
Formation energies (kJ/mol): FeS -89.7; Nd 0.0; Fe 0.0; Nd2S3 -1168.2.
ΔE = 3×(0.0) + 1×(-1168.2) − 3×(-89.7) − 2×(0.0) ≈ -899 ± 30 kJ/mol

4 ErF3 + 2 KF = KEr3F10 + KErF4
Formation energies (kJ/mol): ErF3 -1707.1; KF -568.1; KEr3F10 -5745.1; KErF4 -2307.5.
ΔE = 1×(-5745.1) + 1×(-2307.5) − 4×(-1707.1) − 2×(-568.1) ≈ -88 ± 14 kJ/mol

---

Tl2O3 + ThO2: no products of lower energy found
SnCl4 + CCl4: no products of lower energy found
Na2Se + La → 2 Na + LaSe   -0.62 ± 0.15 eV
PdSe + Lu2Se3: no products of lower energy found
Dy2Te3 + Gd2Te3: no products of lower energy found
SnS2 + 2 CuS → S + Cu2SnS3   -0.13 ± 0.2 eV
PtF4 + SiF4: no products of lower energy found
2 PrI3 + Pm → PmI + Pr2I5   -1.09 ± 0.18 eV
XeF6 + 2 Ho → Xe + 2 HoF3   -31.83 ± 0.18 eV
ThBr4 + YBr3: no products of lower energy found

---

## Reaction energies between solids at 0 K

4 Tl2O + 5 GeO2 → Tl8Ge5O14   -2.02 ± 0.4 eV
Al2O3 + 3 K2O → 2 K3AlO3   -3.36 ± 0.2 eV
3 SiS2 + 2 Gd2S3 → Gd4Si3S12   -0.24 ± 0.4 eV
3 MnO2 + 4 CaO → Ca4Mn3O10   -2.02 ± 0.3 eV
3 Re2O7 + Er2O3 → 2 ErRe3O12   -1.89 ± 0.5 eV
Ag2S + 5 Tb2S3 → 2 AgTb5S8   0.47 ± 0.6 eV